FePd3 polymorphs (computed, ±0.6 kcal/mol)

a) R-3m, 56.2 Å³ per formula unit, relative energy 6.5 kcal/mol; a = 2.729 Å, c = 26.144 Å
   Fe (0.000, 0.000, 0.000): 6 Pd at 2.59 Å, 6 Fe at 2.73 Å
   Pd (0.000, 0.000, 0.255): 3 Fe at 2.59 Å, 9 Pd at 2.73–2.79 Å
   Pd (0.333, 0.667, 0.167): 12 Pd at 2.73–2.79 Å
b) Pm-3m, 56.3 Å³ per formula unit, relative energy 0.0 kcal/mol; a = 3.834 Å
   Fe (0.000, 0.000, 0.000): 12 Pd at 2.71 Å
   Pd (0.000, 0.500, 0.500): 8 Pd at 2.71 Å, 4 Fe at 2.71 Å

* * *

FePtSb polymorphs (±0.5 kcal/mol)

A) P2_12_12_1, 54.6 Å³ per formula unit, energy above the lowest 9.8 kcal/mol; a = 5.122 Å, b = 6.386 Å, c = 6.676 Å
   Fe (0.272, 0.304, 0.318): 4 Pt at 2.58–2.72 Å, 4 Sb at 2.73–2.88 Å
   Sb (0.596, 0.442, 0.991): 4 Pt at 2.71–2.81 Å, 4 Fe at 2.73–2.88 Å
   Pt (0.240, 0.692, 0.204): 4 Fe at 2.58–2.72 Å, 4 Sb at 2.71–2.81 Å
B) F-43m, 53.3 Å³ per formula unit, energy above the lowest 8.3 kcal/mol; a = 5.974 Å
   Fe (0.500, 0.000, 0.500): 4 Pt at 2.59 Å, 4 Sb at 2.59 Å
   Sb (0.250, 0.250, 0.250): 4 Fe at 2.59 Å, 6 Pt at 2.99 Å
   Pt (0.250, 0.750, 0.250): 4 Fe at 2.59 Å, 6 Sb at 2.99 Å
C) P2_1/m, 53.5 Å³ per formula unit, energy above the lowest 0.0 kcal/mol; a = 7.441 Å, b = 4.335 Å, c = 7.581 Å, β = 118.9 °
   Fe (0.717, 0.250, 0.983): 1 Fe at 2.55 Å, 6 Pt at 2.65–2.90 Å, 6 Sb at 2.84–3.47 Å
   Fe (0.581, 0.250, 0.603): 3 Fe at 2.55–2.60 Å, 4 Sb at 2.68–2.91 Å, 4 Pt at 2.75–2.92 Å
   Sb (0.717, 0.750, 0.253): 4 Pt at 2.63–3.06 Å, 4 Fe at 2.84–2.98 Å, 1 Sb at 2.99 Å
   Sb (0.178, 0.250, 0.313): 4 Pt at 2.65–2.86 Å, 6 Fe at 2.68–3.47 Å, 1 Sb at 2.99 Å
   Pt (0.020, 0.250, 0.887): 4 Sb at 2.63–2.86 Å, 4 Fe at 2.69–2.92 Å, 3 Pt at 2.87–3.16 Å
   Pt (0.508, 0.750, 0.793): 6 Fe at 2.65–2.90 Å, 4 Sb at 2.66–3.06 Å, 1 Pt at 3.16 Å

* * *

FeS polymorphs (±1.3 kJ/mol)

A) P4/nmm, 32.9 Å³ per formula unit, relative energy 1.0 kJ/mol
   Fe: 4 S at 2.20 Å, 4 Fe at 2.56 Å
   S: 4 Fe at 2.20 Å

B) P6_3/mmc, 31.0 Å³ per formula unit, relative energy 0.0 kJ/mol
   Fe: 6 S at 2.49 Å
   S: 6 Fe at 2.49 Å

* * *

FeS2O8 polymorphs (±1.7 kcal/mol)

A) P1, 146.4 Å³ per formula unit, energy above the lowest 0.0 kcal/mol; a = 8.104 Å, b = 8.339 Å, c = 8.700 Å, α = 92.7 °, β = 116.1 °, γ = 118.4 °
   Fe: 6 O at 1.86–2.14 Å
   S: 4 O at 1.41–1.53 Å
   O: 1 S at 1.41–1.53 Å, 0 to 1 Fe at 1.86–2.14 Å

B) R3, 144.7 Å³ per formula unit, energy above the lowest 0.0 kcal/mol; a = 8.252 Å, c = 22.089 Å
   Fe: 6 O at 1.89–2.09 Å
   S: 4 O at 1.42–1.52 Å
   O: 1 S at 1.42–1.52 Å, 0 to 1 Fe at 1.89–2.09 Å